Crystal structures (calculated, ±0.7 kcal/mol per atom)

Na5Al2Zr2SiP5O24
Space group P1 (No. 1), 117 atoms in the conventional cell
Cell: a = 8.672 Å, b = 8.706 Å, c = 21.688 Å, α = 89.99 °, β = 89.94 °, γ = 60.19 °
Na: neighbours 6 to 9 O at 2.25–3.03 Å
Zr: neighbours 6 O at 1.95–2.18 Å
Al: neighbours 6 O at 1.81–2.08 Å
Si: neighbours 4 O at 1.60–1.64 Å
P: neighbours 4 O at 1.50–1.56 Å
O: neighbours 0 to 1 P at 1.50–1.56 Å, 0 to 1 Al at 1.81–2.08 Å, 0 to 3 Na at 2.25–3.03 Å, 0 to 1 Zr at 1.95–2.18 Å, 0 to 1 Si at 1.60–1.64 Å
Volume 473.6 Å³ per formula unit, formation energy -2630 kcal/mol

Na3AlZrSiP2O12
Space group Cc (No. 9), 240 atoms in the conventional cell
Cell: a = 15.280 Å, b = 8.778 Å, c = 21.672 Å, β = 90.04 °
Na ×4 at 0.5007 0.5038 0.4973
Na ×4 at 0.8316 0.5036 0.8283
Na ×4 at 0.6561 0.9544 0.1623
Na ×4 at 0.5037 0.1412 0.2457
Na ×4 at 0.8130 0.1813 0.2373
Na ×4 at 0.8324 0.1407 0.5741
Na ×4 at 0.6522 0.7012 0.5954
Na ×4 at 0.8512 0.1750 0.9194
Na ×4 at 0.6695 0.6341 0.9092
Zr ×4 at 0.9986 0.9950 0.6464
Zr ×4 at 0.8371 0.4954 0.9783
Zr ×4 at 0.6677 0.0023 0.3130
Al ×4 at 0.5039 0.5066 0.3556
Al ×4 at 0.8292 0.5061 0.6857
Al ×4 at 0.6709 0.0006 0.0195
Si ×4 at 0.6488 0.3664 0.2532
Si ×4 at 0.8281 0.8010 0.5831
Si ×4 at 0.8202 0.8594 0.9168
P ×4 at 0.8558 0.8403 0.2526
P ×4 at 0.9947 0.2897 0.2532
P ×4 at 0.6908 0.3541 0.5803
P ×4 at 0.9820 0.3745 0.5898
P ×4 at 0.5261 0.8492 0.9167
P ×4 at 0.6589 0.2897 0.9238
O ×4 at 0.9121 0.8766 0.3090
O ×4 at 0.9897 0.1805 0.3071
O ×4 at 0.5993 0.4248 0.3146
O ×4 at 0.5850 0.6140 0.6941
O ×4 at 0.5035 0.3000 0.6928
O ×4 at 0.8930 0.0777 0.6953
O ×4 at 0.7557 0.3854 0.6325
O ×4 at 0.8197 0.6862 0.6413
O ×4 at 0.9387 0.4340 0.6484
O ×4 at 0.9199 0.5998 0.0352
O ×4 at 0.8364 0.2941 0.0196
O ×4 at 0.7260 0.5819 0.0193
O ×4 at 0.5860 0.9050 0.9677
O ×4 at 0.6547 0.2026 0.9846
O ×4 at 0.7688 0.9343 0.9752
O ×4 at 0.7616 0.1130 0.3551
O ×4 at 0.6637 0.8236 0.3708
O ×4 at 0.5608 0.1029 0.3534
O ×4 at 0.9138 0.0580 0.4099
O ×4 at 0.5824 0.6011 0.4168
O ×4 at 0.5185 0.3249 0.4182
O ×4 at 0.6031 0.4370 0.5885
O ×4 at 0.9122 0.9155 0.5827
O ×4 at 0.9907 0.1983 0.5911
O ×4 at 0.7443 0.5614 0.7425
O ×4 at 0.9112 0.6144 0.7497
O ×4 at 0.8537 0.3314 0.7431
O ×4 at 0.9324 0.4137 0.9192
O ×4 at 0.7446 0.3848 0.9176
O ×4 at 0.8246 0.6748 0.9191
O ×4 at 0.5720 0.0568 0.0802
O ×4 at 0.7413 0.0907 0.0819
O ×4 at 0.6785 0.8170 0.0743
O ×4 at 0.7622 0.9035 0.2563
O ×4 at 0.5738 0.8970 0.2541
O ×4 at 0.6606 0.1785 0.2515
Volume 242.2 Å³ per formula unit, formation energy -1349 kcal/mol

Na2AlSnP3O12
Space group Cc (No. 9), 76 atoms in the conventional cell
Cell: a = 14.834 Å, b = 8.519 Å, c = 8.702 Å, β = 124.15 °
Na ×4 at 0.9975 0.6064 0.7446
Na ×4 at 0.2496 0.2547 0.4921
Al ×4 at 0.1039 0.2465 0.0620
Sn ×4 at 0.8971 0.7540 0.9420
P ×4 at 0.1427 0.3971 0.7459
P ×4 at 0.0065 0.9578 0.7556
P ×4 at 0.8553 0.3856 0.7639
O ×4 at 0.1254 0.3610 0.8985
O ×4 at 0.0642 0.0642 0.9222
O ×4 at 0.9553 0.3254 0.9451
O ×4 at 0.8735 0.6292 0.1071
O ×4 at 0.9339 0.9538 0.0734
O ×4 at 0.0481 0.6669 0.0568
O ×4 at 0.7533 0.6940 0.2219
O ×4 at 0.0866 0.1465 0.2453
O ×4 at 0.1463 0.4250 0.2314
O ×4 at 0.2427 0.3213 0.7690
O ×4 at 0.9232 0.8461 0.7553
O ×4 at 0.8449 0.5661 0.7678
Volume 227.5 Å³ per formula unit, formation energy -1147 kcal/mol

Na7AlSn11P18O72
Space group P1 (No. 1), 109 atoms in the conventional cell
Cell: a = 8.534 Å, b = 8.863 Å, c = 21.093 Å, α = 91.79 °, β = 90.06 °, γ = 118.71 °
Na: neighbours 6 to 8 O at 2.26–2.76 Å
Al: neighbours 6 O at 1.84–1.96 Å
Sn: neighbours 6 O at 1.97–2.06 Å
P: neighbours 4 O at 1.50–1.55 Å
O: neighbours 1 P at 1.50–1.55 Å, 0 to 1 Sn at 1.97–2.06 Å, 0 to 2 Na at 2.26–2.76 Å, 0 to 1 Al at 1.84–1.96 Å
Volume 1398.4 Å³ per formula unit, formation energy -6122 kcal/mol

---

Na4Al3TaP6O24
Space group P1 (No. 1), 38 atoms in the conventional cell
Cell: a = 8.457 Å, b = 8.460 Å, c = 8.617 Å, α = 90.12 °, β = 119.16 °, γ = 119.96 °
Na ×1 at 0.4992 0.6141 0.7520
Na ×1 at 0.8708 0.2496 0.7638
Na ×1 at 0.9924 0.5142 0.4939
Na ×1 at 0.0169 0.9831 0.9883
Ta ×1 at 0.2816 0.1375 0.4236
Al ×1 at 0.7094 0.3573 0.0693
Al ×1 at 0.7056 0.8537 0.5547
Al ×1 at 0.2958 0.6506 0.9428
P ×1 at 0.5002 0.9590 0.7569
P ×1 at 0.2115 0.2452 0.7621
P ×1 at 0.7959 0.5461 0.7564
P ×1 at 0.7695 0.7370 0.2380
P ×1 at 0.2096 0.4740 0.2471
P ×1 at 0.5192 0.0425 0.2553
O ×1 at 0.4142 0.2788 0.9336
O ×1 at 0.7732 0.5145 0.9194
O ×1 at 0.6415 0.1448 0.9141
O ×1 at 0.6494 0.0234 0.4440
O ×1 at 0.7745 0.7903 0.4076
O ×1 at 0.4155 0.6382 0.4268
O ×1 at 0.5756 0.7054 0.0544
O ×1 at 0.2115 0.4901 0.0728
O ×1 at 0.3778 0.8638 0.0913
O ×1 at 0.3576 0.9826 0.5711
O ×1 at 0.2204 0.2158 0.5887
O ×1 at 0.5928 0.3628 0.5816
O ×1 at 0.6740 0.2231 0.2374
O ×1 at 0.7884 0.5691 0.2352
O ×1 at 0.0096 0.4475 0.2263
O ×1 at 0.0044 0.0716 0.7345
O ×1 at 0.7906 0.7193 0.7210
O ×1 at 0.6581 0.9300 0.7410
O ×1 at 0.3390 0.7761 0.7697
O ×1 at 0.1959 0.4189 0.7636
O ×1 at 0.9937 0.5640 0.7780
O ×1 at 0.9783 0.9143 0.2552
O ×1 at 0.1994 0.2853 0.2697
O ×1 at 0.3491 0.0691 0.2586
Volume 441.3 Å³ per formula unit, formation energy -2487 kcal/mol

---

Na4Al3TaP6O24
Space group P1 (No. 1), 114 atoms in the conventional cell
Cell: a = 8.455 Å, b = 8.460 Å, c = 21.427 Å, α = 89.94 °, β = 89.89 °, γ = 60.03 °
Na: neighbours 5 to 8 O at 2.25–3.02 Å
Ta: neighbours 6 O at 1.92–1.97 Å
Al: neighbours 6 O at 1.82–2.01 Å
P: neighbours 4 O at 1.49–1.58 Å
O: neighbours 1 P at 1.49–1.58 Å, 0 to 1 Al at 1.82–2.01 Å, 0 to 3 Na at 2.25–3.02 Å, 0 to 1 Ta at 1.92–1.97 Å
Volume 442.6 Å³ per formula unit, formation energy -2486 kcal/mol

---

Na6Al5Ta3P12O48
Space group P1 (No. 1), 222 atoms in the conventional cell
Cell: a = 8.458 Å, b = 14.646 Å, c = 21.621 Å, α = 90.22 °, β = 90.02 °, γ = 90.02 °
Na: neighbours 5 to 8 O at 2.26–3.02 Å
Ta: neighbours 6 O at 1.91–1.98 Å
Al: neighbours 6 O at 1.80–2.02 Å
P: neighbours 4 O at 1.49–1.59 Å
O: neighbours 1 P at 1.49–1.59 Å, 0 to 1 Ta at 1.91–1.98 Å, 0 to 3 Na at 2.26–3.02 Å, 0 to 1 Al at 1.80–2.02 Å
Volume 892.8 Å³ per formula unit, formation energy -4841 kcal/mol

---

Na2Al3Ta5P12O48
Space group P1 (No. 1), 210 atoms in the conventional cell
Cell: a = 8.519 Å, b = 14.753 Å, c = 21.692 Å, α = 89.99 °, β = 89.98 °, γ = 89.99 °
Na: neighbours 6 O at 2.30–2.65 Å
Ta: neighbours 6 O at 1.89–2.01 Å
Al: neighbours 6 O at 1.84–1.94 Å
P: neighbours 4 O at 1.48–1.59 Å
O: neighbours 1 P at 1.48–1.59 Å, 0 to 1 Al at 1.84–1.94 Å, 0 to 1 Ta at 1.89–2.01 Å, 0 to 1 Na at 2.30–2.65 Å
Volume 908.8 Å³ per formula unit, formation energy -4559 kcal/mol

---

Na5Al3TiP6O24
Space group P1 (No. 1), 117 atoms in the conventional cell
Cell: a = 8.472 Å, b = 8.475 Å, c = 21.177 Å, α = 89.81 °, β = 89.95 °, γ = 60.07 °
Na: neighbours 6 to 9 O at 2.26–3.03 Å
Ti: neighbours 6 O at 1.82–2.05 Å
Al: neighbours 6 O at 1.80–2.01 Å
P: neighbours 4 O at 1.50–1.57 Å
O: neighbours 1 P at 1.50–1.57 Å, 0 to 1 Al at 1.80–2.01 Å, 0 to 3 Na at 2.26–3.03 Å, 0 to 1 Ti at 1.82–2.05 Å
Volume 439.3 Å³ per formula unit, formation energy -2547 kcal/mol

---

Na2AlTiP3O12
Space group Cc (No. 9), 76 atoms in the conventional cell
Cell: a = 14.743 Å, b = 8.439 Å, c = 8.599 Å, β = 124.21 °
Na ×4 at 0.9993 0.6087 0.7484
Na ×4 at 0.2498 0.2521 0.4945
Ti ×4 at 0.8944 0.7559 0.9377
Al ×4 at 0.1043 0.2481 0.0629
P ×4 at 0.1412 0.3934 0.7434
P ×4 at 0.0059 0.9600 0.7570
P ×4 at 0.8556 0.3853 0.7613
O ×4 at 0.1257 0.3618 0.9004
O ×4 at 0.0663 0.0634 0.9278
O ×4 at 0.9559 0.3243 0.9443
O ×4 at 0.8718 0.6436 0.1001
O ×4 at 0.9391 0.9384 0.0767
O ×4 at 0.0437 0.6717 0.0552
O ×4 at 0.7532 0.6911 0.2242
O ×4 at 0.0846 0.1480 0.2454
O ×4 at 0.1472 0.4273 0.2298
O ×4 at 0.2437 0.3163 0.7727
O ×4 at 0.9192 0.8537 0.7534
O ×4 at 0.8491 0.5674 0.7649
Volume 221.2 Å³ per formula unit, formation energy -1242 kcal/mol

---

Na5AlTi7P12O48
Space group P1 (No. 1), 73 atoms in the conventional cell
Cell: a = 8.337 Å, b = 8.690 Å, c = 14.390 Å, α = 89.45 °, β = 81.33 °, γ = 80.51 °
Na: neighbours 4 to 6 O at 2.21–3.01 Å
Ti: neighbours 4 to 6 O at 1.63–2.74 Å
Al: neighbours 4 O at 1.74–1.83 Å
P: neighbours 4 O at 1.45–1.92 Å
O: neighbours 0 to 2 P at 1.45–1.92 Å, 0 to 2 Ti at 1.63–2.74 Å, 0 to 3 Na at 2.21–3.01 Å, 0 to 1 O at 1.47 Å, 0 to 1 Al at 1.74–1.83 Å
Volume 1016.3 Å³ per formula unit, formation energy -4281 kcal/mol